Relaxed crystal structures (calculated, ±0.03 eV/atom)

### HgNb6Br16O18
Space group Fd-3m (No. 227), 328 atoms in the conventional cell, origin choice 2
Cell: a = 20.123 Å
Nb ×48 at 0.0301 0.3750 0.3750
Hg ×8 at 0.1250 0.6250 0.1250
Br ×96 at 0.0016 0.3782 0.2484
Br ×32 at 0.2004 0.5496 0.0496
O ×48 at 0.1130 0.3750 0.3750
O ×96 at 0.0611 0.7675 0.2675
Volume 1018.6 Å³ per formula unit, formation energy -0.600 eV/atom
Same arrangement of atoms: CdNb6Br16O18

---

### Hg8Br3O4
Space group P2_1/c (No. 14), 60 atoms in the conventional cell
Cell: a = 6.696 Å, b = 6.208 Å, c = 33.820 Å, β = 94.47 °
Hg ×4 at 0.2174 0.7653 0.1857
Hg ×4 at 0.8844 0.2644 0.2114
Hg ×4 at 0.7213 0.5165 0.4036
Hg ×4 at 0.7714 0.9573 0.1637
Hg ×4 at 0.0148 0.9904 0.6028
Hg ×4 at 0.6174 0.1662 0.0788
Hg ×4 at 0.9540 0.6901 0.4875
Hg ×4 at 0.3456 0.3124 0.7638
Br ×4 at 0.3983 0.3674 0.8749
Br ×4 at 0.7303 0.4701 0.9740
Br ×4 at 0.7112 0.7246 0.8277
O ×4 at 0.6293 0.2091 0.7606
O ×4 at 0.0736 0.7287 0.4233
O ×4 at 0.0878 0.8003 0.1282
O ×4 at 0.0608 0.4019 0.7717
Volume 350.4 Å³ per formula unit, formation energy -0.380 eV/atom

---

### Hg8Br3O4
Space group P2_1/c (No. 14), 60 atoms in the conventional cell
Cell: a = 6.837 Å, b = 6.261 Å, c = 31.131 Å, β = 96.09 °
Hg ×4 at 0.6349 0.6316 0.4926
Hg ×4 at 0.9086 0.1731 0.4613
Hg ×4 at 0.6778 0.1764 0.3919
Hg ×4 at 0.0444 0.6296 0.4296
Hg ×4 at 0.2266 0.4208 0.3767
Hg ×4 at 0.4937 0.4109 0.2874
Hg ×4 at 0.9289 0.6311 0.2798
Hg ×4 at 0.3115 0.9283 0.3225
Br ×4 at 0.3297 0.9977 0.4438
Br ×4 at 0.6602 0.6844 0.3707
Br ×4 at 0.9005 0.1484 0.3124
O ×4 at 0.9049 0.7763 0.4797
O ×4 at 0.4246 0.2220 0.3428
O ×4 at 0.6525 0.6103 0.2498
O ×4 at 0.2105 0.6292 0.3069
Volume 331.2 Å³ per formula unit, formation energy -0.452 eV/atom

---

### Hg8Br3O4
Space group P2_1/c (No. 14), 60 atoms in the conventional cell
Cell: a = 7.204 Å, b = 6.232 Å, c = 32.428 Å, β = 98.06 °
Hg ×4 at 0.1237 0.2558 0.7146
Hg ×4 at 0.7021 0.7771 0.6669
Hg ×4 at 0.1713 0.0019 0.9022
Hg ×4 at 0.3286 0.4720 0.6135
Hg ×4 at 0.5172 0.3755 0.1413
Hg ×4 at 0.1838 0.8390 0.5841
Hg ×4 at 0.4473 0.1768 0.9818
Hg ×4 at 0.4183 0.6573 0.2698
Br ×4 at 0.9470 0.7228 0.4783
Br ×4 at 0.3656 0.9682 0.4458
Br ×4 at 0.8571 0.2286 0.3077
O ×4 at 0.6407 0.7602 0.2443
O ×4 at 0.8943 0.6741 0.9253
O ×4 at 0.8769 0.2845 0.6774
O ×4 at 0.2078 0.5441 0.3002
Volume 360.4 Å³ per formula unit, formation energy -0.127 eV/atom


Relaxed crystal structure

HgPb2Br3O2
Space group Cc (No. 9), 64 atoms in the conventional cell
Cell: a = 7.653 Å, b = 14.661 Å, c = 14.526 Å, β = 92.01 °
Hg ×4 at 0.9522 0.9158 0.8411; neighbours 1 O at 2.05 Å, 4 Br at 2.40–3.25 Å
Hg ×4 at 0.5438 0.1057 0.1403; neighbours 1 O at 2.12 Å, 3 Br at 2.54–2.77 Å
Pb ×4 at 0.3497 0.1649 0.8974; neighbours 3 O at 2.24–2.43 Å, 4 Br at 3.19–3.58 Å
Pb ×4 at 0.8768 0.8403 0.0845; neighbours 3 O at 2.25–2.41 Å, 5 Br at 3.24–3.69 Å
Pb ×4 at 0.5213 0.8275 0.9272; neighbours 3 O at 2.11–2.26 Å, 4 Br at 2.77–3.70 Å
Pb ×4 at 0.0728 0.1613 0.0870; neighbours 3 O at 2.29–2.34 Å, 4 Br at 3.24–3.59 Å
Br ×4 at 0.0943 0.0259 0.7464; neighbours 1 Hg at 2.40 Å, 3 Pb at 3.45–3.59 Å
Br ×4 at 0.5646 0.0241 0.2946; neighbours 2 Hg at 2.54–3.15 Å, 2 Pb at 2.93–3.58 Å
Br ×4 at 0.2667 0.9442 0.9905; neighbours 3 Pb at 2.77–3.66 Å, 1 Hg at 3.21 Å
Br ×4 at 0.7430 0.0373 0.0103; neighbours 1 Hg at 2.66 Å, 3 Pb at 3.24–3.70 Å
Br ×4 at 0.2618 0.7708 0.8023; neighbours 3 Pb at 2.77–3.69 Å, 1 Hg at 3.25 Å
Br ×4 at 0.7554 0.2482 0.2003; neighbours 1 Hg at 2.77 Å, 3 Pb at 3.19–3.56 Å
O ×4 at 0.8159 0.8281 0.9214; neighbours 1 Hg at 2.05 Å, 3 Pb at 2.26–2.43 Å
O ×4 at 0.3683 0.1845 0.0565; neighbours 1 Hg at 2.12 Å, 3 Pb at 2.32–2.34 Å
O ×4 at 0.0694 0.1854 0.9309; neighbours 3 Pb at 2.12–2.29 Å
O ×4 at 0.5869 0.8169 0.0693; neighbours 3 Pb at 2.11–2.30 Å
Volume 203.6 Å³ per formula unit, formation energy -0.757 eV/atom